# Crystal structures (calculated, from a machine-learned potential, ±0.05 eV/atom)

### CrBiWO6
Space group C2 (No. 5), 36 atoms in the conventional cell
Cell: a = 11.859 Å, b = 7.563 Å, c = 7.090 Å, β = 125.54 °
Cr ×2 at 0.5000 0.0021 0.0000; neighbours 6 O at 1.88–1.99 Å
Cr ×2 at 0.0000 0.4881 0.5000; neighbours 6 O at 1.95–2.12 Å
Bi ×4 at 0.6720 0.2950 0.3620; neighbours 6 O at 2.13–2.92 Å
W ×4 at 0.2346 0.2064 0.9944; neighbours 6 O at 1.76–2.32 Å
O ×4 at 0.1047 0.5239 0.3420; neighbours 2 Cr at 1.99–2.12 Å, 2 Bi at 2.18–2.82 Å
O ×4 at 0.1729 0.9888 0.9108; neighbours 2 W at 1.76–2.32 Å
O ×4 at 0.8483 0.3011 0.3309; neighbours 1 W at 2.04 Å, 1 Cr at 2.04 Å, 1 Bi at 2.23 Å
O ×4 at 0.3912 0.2046 0.9703; neighbours 1 Cr at 1.93 Å, 1 W at 1.96 Å, 2 Bi at 2.13–2.92 Å
O ×4 at 0.3641 0.1701 0.3047; neighbours 1 W at 1.83 Å, 1 Cr at 1.95 Å, 1 Bi at 2.80 Å
O ×4 at 0.8942 0.3148 0.9963; neighbours 1 W at 1.77 Å, 1 Cr at 1.88 Å
Volume 129.4 Å³ per formula unit, formation energy -1.878 eV/atom

### ZnCrBiO5
Space group P2_1/c (No. 14), 32 atoms in the conventional cell
Cell: a = 5.269 Å, b = 11.545 Å, c = 7.921 Å, β = 114.17 °
Zn ×4 at 0.4359 0.9174 0.8268; neighbours 6 O at 1.99–2.19 Å
Cr ×4 at 0.8004 0.6465 0.0218; neighbours 4 O at 1.65–1.77 Å
Bi ×4 at 0.9311 0.1067 0.8316; neighbours 6 O at 2.18–2.62 Å
O ×4 at 0.2567 0.0769 0.6761; neighbours 1 Cr at 1.68 Å, 1 Zn at 2.19 Å, 1 Bi at 2.51 Å
O ×4 at 0.6831 0.9175 0.6617; neighbours 1 Cr at 1.65 Å, 1 Zn at 2.19 Å, 1 Bi at 2.62 Å
O ×4 at 0.8504 0.1813 0.3629; neighbours 1 Cr at 1.73 Å, 1 Zn at 1.99 Å, 1 Bi at 2.51 Å
O ×4 at 0.2322 0.5280 0.4828; neighbours 2 Zn at 2.04–2.19 Å, 2 Bi at 2.18 Å
O ×4 at 0.2980 0.2940 0.5138; neighbours 1 Cr at 1.77 Å, 1 Zn at 2.03 Å, 1 Bi at 2.20 Å
Volume 109.9 Å³ per formula unit, formation energy -1.588 eV/atom

### Ti4CrBi2
Space group I4/mcm (No. 140), 28 atoms in the conventional cell
Cell: a = 10.460 Å, c = 5.029 Å
Ti ×16 at 0.1971 0.0823 0.5000; neighbours 2 Cr at 2.56 Å, 4 Bi at 2.88–3.10 Å, 7 Ti at 3.03–3.26 Å
Cr ×4 at 0.0000 0.0000 0.7500; neighbours 2 Cr at 2.51 Å, 8 Ti at 2.56 Å
Bi ×8 at 0.6393 0.1393 0.5000; neighbours 8 Ti at 2.88–3.10 Å
Volume 137.6 Å³ per formula unit, formation energy -0.242 eV/atom

### Cs3Bi
Space group Fm-3m (No. 225), 16 atoms in the conventional cell
Cell: a = 9.202 Å
Cs ×8 at 0.7500 0.7500 0.7500; neighbours 4 Bi at 3.98 Å, 10 Cs at 3.98–4.60 Å
Cs ×4 at 0.0000 0.0000 0.0000; neighbours 8 Cs at 3.98 Å, 6 Bi at 4.60 Å
Bi ×4 at 0.5000 0.5000 0.5000; neighbours 14 Cs at 3.98–4.60 Å
Volume 194.8 Å³ per formula unit, formation energy -0.467 eV/atom